# Crystal structures (calculated, from a machine-learned potential, ±5 kJ/mol per atom)

### Y3PbC
Space group Pm-3m (No. 221), 5 atoms in the conventional cell
Cell: a = 4.863 Å
Y ×3 at 0.0000 0.5000 0.0000
Pb ×1 at 0.5000 0.5000 0.5000
C ×1 at 0.0000 0.0000 0.0000
Volume 115.0 Å³ per formula unit, formation energy -355 kJ/mol

---

### Yb3PbC
Space group Pm-3m (No. 221), 5 atoms in the conventional cell
Cell: a = 4.809 Å
Yb ×3 at 0.5000 0.0000 0.0000
Pb ×1 at 0.5000 0.5000 0.5000
C ×1 at 0.0000 0.0000 0.0000
Volume 111.2 Å³ per formula unit, formation energy -225 kJ/mol

---

### ScPd3C
Space group Pm-3m (No. 221), 5 atoms in the conventional cell
Cell: a = 4.153 Å
Sc ×1 at 0.0000 0.0000 0.0000
Pd ×3 at 0.0000 0.5000 0.5000
C ×1 at 0.5000 0.5000 0.5000
Volume 71.6 Å³ per formula unit, formation energy -100 kJ/mol

---

### Pd3SnC
Space group Pm-3m (No. 221), 5 atoms in the conventional cell
Cell: a = 4.168 Å
Sn ×1 at 0.5000 0.5000 0.5000
Pd ×3 at 0.0000 0.5000 0.0000
C ×1 at 0.0000 0.0000 0.0000
Volume 72.4 Å³ per formula unit, formation energy 40 kJ/mol

---

### YPd3C
Space group Pm-3m (No. 221), 5 atoms in the conventional cell
Cell: a = 4.238 Å
Y ×1 at 0.5000 0.5000 0.5000
Pd ×3 at 0.5000 0.0000 0.0000
C ×1 at 0.0000 0.0000 0.0000
Volume 76.1 Å³ per formula unit, formation energy -137 kJ/mol

---

### Pr2C3
Space group I-43d (No. 220), 40 atoms in the conventional cell
Cell: a = 8.533 Å
Pr ×16 at 0.5524 0.5524 0.5524
C ×24 at 0.0000 0.2500 0.2971
Volume 77.7 Å³ per formula unit, formation energy -161 kJ/mol

---

### Pr2Re2Si2C
Space group C2/m (No. 12), 14 atoms in the conventional cell
Cell: a = 11.048 Å, b = 4.058 Å, c = 7.110 Å, β = 128.07 °
Pr ×4 at 0.9276 0.5000 0.6995
Re ×4 at 0.2939 0.5000 0.9120
Si ×4 at 0.8552 0.0000 0.3078
C ×2 at 0.0000 0.0000 0.0000
Volume 125.5 Å³ per formula unit, formation energy -411 kJ/mol

---

### Pr3Si2C2
Space group C2/m (No. 12), 14 atoms in the conventional cell
Cell: a = 3.980 Å, b = 16.254 Å, c = 4.483 Å, β = 93.81 °
Pr ×4 at 0.5000 0.1548 0.5000
Pr ×2 at 0.0000 0.0000 0.0000
Si ×4 at 0.5000 0.2967 0.0000
C ×4 at 0.4051 0.0000 0.6137
Volume 144.7 Å³ per formula unit, formation energy -397 kJ/mol